## AX2, space group Fd-3m: formation energy in kJ/mol (computed, ±5 kJ/mol per atom)

| A \ X | Cr | Mn | Fe | Ni |
| --- | --- | --- | --- | --- |
| Y |  | -2 | -14 | -120 |
| Zr | -21 | -61 | -78 | -123 |
| Nb | -14 |  |  | -56 |